BaSe polymorphs (calculated, machine-learned potential, ±7 meV/atom)

A) Pm-3m, 60.7 Å³ per formula unit, relative energy 166 meV/atom
   Ba: 8 Se at 3.40 Å
   Se: 8 Ba at 3.40 Å

B) Fm-3m, 70.9 Å³ per formula unit, relative energy 0 meV/atom
   Ba: 6 Se at 3.29 Å
   Se: 6 Ba at 3.29 Å

---

Solid-state reactions, energies at 0 K

BaSe + CdI2 → BaI2 + CdSe   -88 ± 14 kJ/mol
2 CaTe + HfBr4 → 2 CaBr2 + HfTe2   -191 ± 30 kJ/mol
Zn3N2 + 2 ScBr3 → 3 ZnBr2 + 2 ScN   -340 ± 40 kJ/mol
3 ZnTe + 2 GaI3 → 3 ZnI2 + Ga2Te3   -48 ± 40 kJ/mol
2 Sc2Te3 + Hf3N4 → 4 ScN + 3 HfTe2   64 ± 60 kJ/mol
2 Cs2O + HfTe2 → 2 Cs2Te + HfO2   -866 ± 30 kJ/mol
Ga2O3 + La2Te3 → Ga2Te3 + La2O3   -8 ± 30 kJ/mol
K2Te + Cs2O → K2O + Cs2Te   -22 ± 17 kJ/mol

---

BaSe + 2 Al2Se3 = BaAl4Se7   -0.72 ± 0.4 eV
3 Y2O3 + Dy2O3 = 2 DyY3O6   -0.11 ± 0.3 eV
3 TiO2 + 7 SnO2 = Ti3Sn7O20   0.84 ± 0.5 eV
2 Ga2O3 + GeO2 = Ga4GeO8   0.07 ± 0.2 eV
CaF2 + MnF2 = CaMnF4   0.18 ± 0.04 eV
7 Ag2S + Rb2S = 2 RbAg7S4   -1.34 ± 0.5 eV
Na2S + 3 FeS = Na2Fe3S4   -0.31 ± 0.2 eV
2 P2O5 + Y2O3 = Y2P4O13   -6.32 ± 0.3 eV

---

Lowest-energy products of mixtures of solids, 0 K

BaSe + Cr: no products of lower energy found
CeSe2 + Na2Se ⟶ NaSe + NaCeSe2   -4 ± 4 kcal/mol

---

BaSe + Eu: no products of lower energy found

YbF3 + CoF3: no products of lower energy found

PbF4 + RuF4 → PbF3 + RuF5
Formation energies (eV): PbF4 -9.35; RuF4 -8.23; PbF3 -8.42; RuF5 -9.50.
ΔE = 1×(-8.42) + 1×(-9.50) − 1×(-9.35) − 1×(-8.23) = -0.34 ± 0.07 eV

ZnS + Er2S3: no products of lower energy found

---

Solid-state reactions, energies at 0 K

3 BaSe + 2 ScBr3 -> 3 BaBr2 + Sc2Se3   −384 ± 40 kJ/mol
Rb2S + SrF2 -> 2 RbF + SrS   −12 ± 13 kJ/mol
6 AgBr + Y2S3 -> 3 Ag2S + 2 YBr3   −18 ± 40 kJ/mol
Cs2O + Ag2Se -> Cs2Se + Ag2O   −28 ± 17 kJ/mol
3 BeBr2 + 2 AlF3 -> 3 BeF2 + 2 AlBr3   −7 ± 12 kJ/mol
3 CaSe + 2 LaF3 -> 3 CaF2 + La2Se3   −20 ± 40 kJ/mol
3 MgI2 + La2Se3 -> 3 MgSe + 2 LaI3   −14 ± 40 kJ/mol
2 LiCl + BeO -> Li2O + BeCl2   329 ± 10 kJ/mol

---

CH7N3O4Se polymorphs (±2 kcal/mol)

A) P2_1/c, 163.7 Å³ per formula unit, energy above the lowest 107.7 kcal/mol; a = 7.736 Å, b = 6.030 Å, c = 14.390 Å, β = 102.7 °
   H: 0 to 1 N at 1.02–1.06 Å, 0 to 1 C at 1.08 Å, 0 to 1 O at 0.97 Å
   C: 1 H at 1.08 Å, 2 N at 1.31–1.39 Å
   Se: 2 O at 1.80–1.86 Å
   N: 0 to 3 H at 1.02–1.06 Å, 0 to 1 O at 1.23–1.27 Å, 0 to 1 C at 1.31–1.39 Å
   O: 0 to 1 H at 0.97 Å, 0 to 1 Se at 1.80–1.86 Å, 0 to 1 N at 1.23–1.27 Å

B) P2_1/c, 151.2 Å³ per formula unit, energy above the lowest 0.0 kcal/mol; a = 8.376 Å, b = 4.962 Å, c = 16.318 Å, β = 116.9 °
   H: 0 to 1 O at 1.00 Å, 0 to 1 N at 1.01 Å
   C: 3 N at 1.32 Å
   Se: 4 O at 1.61–1.72 Å
   N: 2 H at 1.01 Å, 1 C at 1.32 Å
   O: 1 Se at 1.61–1.72 Å, 0 to 1 H at 1.00 Å

---

Crystal structures (±5 kJ/mol per atom)

C4H12N2O2Se
Space group C2/c (No. 15), 84 atoms in the conventional cell
Cell: a = 8.520 Å, b = 9.034 Å, c = 10.474 Å, β = 111.41 °
H ×8 at 0.3142 0.8427 0.7144; neighbours 1 C at 1.09 Å
H ×8 at 0.3790 0.8208 0.8960; neighbours 1 C at 1.09 Å
H ×8 at 0.4221 0.9886 0.8261; neighbours 1 C at 1.09 Å
H ×8 at 0.5677 0.5908 0.9239; neighbours 1 C at 1.09 Å
H ×8 at 0.2811 0.1297 0.9477; neighbours 1 C at 1.09 Å
H ×8 at 0.2303 0.9657 0.0191; neighbours 1 C at 1.09 Å
C ×8 at 0.3320 0.8986 0.8105; neighbours 3 H at 1.09 Å, 1 N at 1.47 Å
C ×8 at 0.1879 0.0423 0.9322; neighbours 3 H at 1.09 Å, 1 N at 1.47 Å
Se ×4 at 0.5000 0.3397 0.7500; neighbours 2 O at 1.61 Å, 2 N at 1.80 Å
N ×8 at 0.1725 0.9686 0.8028; neighbours 2 C at 1.47 Å, 1 Se at 1.80 Å
O ×8 at 0.5156 0.2459 0.6240; neighbours 1 Se at 1.61 Å
Volume 187.6 Å³ per formula unit, formation energy -288 kJ/mol

---

LuAlO3
Space group R-3c (No. 167), 30 atoms in the conventional cell
Cell: a = 5.210 Å, c = 12.457 Å
Lu ×6 at 0.0000 0.0000 0.2500; neighbours 12 O at 2.18–3.03 Å
Al ×6 at 0.3333 0.6667 0.6667; neighbours 6 O at 1.88 Å
O ×18 at 0.0846 0.7512 0.5833; neighbours 2 Al at 1.88 Å, 4 Lu at 2.18–3.03 Å
Volume 48.8 Å³ per formula unit, formation energy -1789 kJ/mol
Same arrangement of atoms: KCoCl3, LaCrO3, CoLaO3, PrAlO3

---

Mg5Si6
Space group P1 (No. 1), 22 atoms in the conventional cell
Cell: a = 4.543 Å, b = 6.005 Å, c = 16.249 Å, α = 88.49 °, β = 86.74 °, γ = 73.35 °
Mg ×1 at 0.0887 0.6753 0.0241; neighbours 7 Si at 2.74–3.04 Å, 4 Mg at 3.01–3.25 Å
Mg ×1 at 0.8048 0.5540 0.3625; neighbours 5 Si at 2.66–2.77 Å, 4 Mg at 3.14–3.38 Å
Mg ×1 at 0.5159 0.2213 0.6950; neighbours 5 Si at 2.59–2.87 Å, 3 Mg at 3.00–3.23 Å
Mg ×1 at 0.2387 0.9963 0.3439; neighbours 4 Si at 2.65–2.82 Å, 3 Mg at 2.99–3.38 Å
Mg ×1 at 0.9736 0.8330 0.2006; neighbours 4 Si at 2.64–2.81 Å, 3 Mg at 2.99–3.25 Å
Mg ×1 at 0.2525 0.3846 0.8635; neighbours 6 Si at 2.72–2.96 Å, 4 Mg at 3.00–3.28 Å
Mg ×1 at 0.1893 0.6958 0.5378; neighbours 7 Si at 2.62–3.05 Å, 2 Mg at 3.16–3.22 Å
Mg ×1 at 0.9430 0.2441 0.5391; neighbours 6 Si at 2.76–3.15 Å, 4 Mg at 3.13–3.37 Å
Mg ×1 at 0.6523 0.4033 0.1242; neighbours 5 Si at 2.64–2.85 Å, 2 Mg at 3.13–3.25 Å
Mg ×1 at 0.6174 0.7734 0.8163; neighbours 7 Si at 2.76–2.91 Å, 3 Mg at 3.23–3.28 Å
Si ×1 at 0.4721 0.9773 0.9689; neighbours 3 Si at 2.34–2.47 Å, 4 Mg at 2.76–3.04 Å
Si ×1 at 0.6876 0.4824 0.9530; neighbours 1 Si at 2.54 Å, 6 Mg at 2.72–2.83 Å
Si ×1 at 0.7270 0.9757 0.4293; neighbours 2 Si at 2.39 Å, 5 Mg at 2.65–2.93 Å
Si ×1 at 0.5380 0.9602 0.5692; neighbours 2 Si at 2.39 Å, 5 Mg at 2.59–2.95 Å
Si ×1 at 0.9534 0.0606 0.9184; neighbours 4 Si at 2.40–2.54 Å, 2 Mg at 2.78 Å
Si ×1 at 0.4906 0.8966 0.1107; neighbours 2 Si at 2.34–2.43 Å, 5 Mg at 2.64–2.98 Å
Si ×1 at 0.3478 0.4800 0.2804; neighbours 2 Si at 2.43–2.45 Å, 4 Mg at 2.66–2.80 Å
Si ×1 at 0.7343 0.6095 0.6476; neighbours 2 Si at 2.40–2.46 Å, 5 Mg at 2.76–3.05 Å
Si ×1 at 0.1701 0.6546 0.7221; neighbours 2 Si at 2.40–2.46 Å, 5 Mg at 2.66–3.00 Å
Si ×1 at 0.3776 0.3587 0.4258; neighbours 2 Si at 2.39–2.45 Å, 6 Mg at 2.68–3.15 Å
Si ×1 at 0.1813 0.2215 0.1928; neighbours 2 Si at 2.43 Å, 4 Mg at 2.64–2.83 Å
Si ×1 at 0.0406 0.0457 0.7713; neighbours 2 Si at 2.40 Å, 5 Mg at 2.67–2.96 Å
Volume 212.0 Å³ per formula unit, formation energy 92 kJ/mol